Crystal structures (calculated, ±0.05 eV/atom)

### CuAl2
Space group P4/mmm (No. 123), 3 atoms in the conventional cell
Cell: a = 4.114 Å, c = 2.844 Å
Al ×2 at 0.0000 0.5000 0.5000; neighbours 4 Cu at 2.50 Å, 6 Al at 2.84–2.91 Å
Cu ×1 at 0.5000 0.5000 0.0000; neighbours 8 Al at 2.50 Å, 2 Cu at 2.84 Å
Volume 48.1 Å³ per formula unit, formation energy -0.010 eV/atom

### LiMn3Al2H6O12
Space group P1 (No. 1), 48 atoms in the conventional cell
Cell: a = 5.818 Å, b = 7.665 Å, c = 10.374 Å, α = 110.53 °, β = 98.45 °, γ = 101.57 °
Li ×1 at 0.7388 0.4879 0.4984; neighbours 6 O at 1.93–2.10 Å
Li ×1 at 0.4269 0.1807 0.5024; neighbours 6 O at 1.92–2.09 Å
Mn ×1 at 0.0031 0.9979 0.9977; neighbours 6 O at 1.90–1.94 Å
Mn ×1 at 0.5042 0.9974 0.9971; neighbours 6 O at 1.87–1.94 Å
Mn ×1 at 0.6653 0.6657 0.0009; neighbours 6 O at 1.92–1.94 Å
Mn ×1 at 0.8341 0.3327 0.0006; neighbours 6 O at 1.89–1.93 Å
Mn ×1 at 0.1652 0.6683 0.0045; neighbours 6 O at 1.88–1.94 Å
Mn ×1 at 0.3340 0.3318 0.9990; neighbours 6 O at 1.93–2.13 Å
Al ×1 at 0.2504 0.4926 0.4968; neighbours 6 O at 1.79–2.01 Å
Al ×1 at 0.9147 0.1757 0.5026; neighbours 6 O at 1.79–2.02 Å
Al ×1 at 0.5818 0.8336 0.4990; neighbours 6 O at 1.86–1.95 Å
Al ×1 at 0.0838 0.8346 0.5010; neighbours 6 O at 1.86–1.94 Å
H ×1 at 0.9032 0.2656 0.2912; neighbours 1 O at 0.97 Å
H ×1 at 0.7988 0.3852 0.7090; neighbours 1 O at 0.96 Å
H ×1 at 0.3669 0.2799 0.2907; neighbours 1 O at 0.96 Å
H ×1 at 0.9403 0.0571 0.7108; neighbours 1 O at 0.98 Å
H ×1 at 0.2611 0.4043 0.7089; neighbours 1 O at 0.97 Å
H ×1 at 0.5756 0.9377 0.2962; neighbours 1 O at 0.97 Å
H ×1 at 0.4477 0.0424 0.7036; neighbours 1 O at 0.97 Å
H ×1 at 0.7265 0.6209 0.2970; neighbours 1 O at 0.97 Å
H ×1 at 0.0460 0.9471 0.3023; neighbours 1 O at 0.97 Å
H ×1 at 0.5904 0.7300 0.7027; neighbours 1 O at 0.97 Å
H ×1 at 0.2149 0.6133 0.2888; neighbours 1 O at 0.99 Å
H ×1 at 0.1203 0.7201 0.6989; neighbours 1 O at 0.97 Å
O ×1 at 0.6824 0.8300 0.8975; neighbours 3 Mn at 1.92–1.94 Å
O ×1 at 0.9427 0.3240 0.3937; neighbours 1 H at 0.97 Å, 2 Al at 1.86–1.89 Å, 1 Li at 2.05 Å
O ×1 at 0.7523 0.3221 0.6076; neighbours 1 H at 0.96 Å, 1 Al at 1.79 Å, 2 Li at 1.92–1.98 Å
O ×1 at 0.8485 0.5022 0.9009; neighbours 3 Mn at 1.92 Å
O ×1 at 0.1831 0.8313 0.8969; neighbours 3 Mn at 1.93 Å
O ×1 at 0.4132 0.3460 0.3920; neighbours 1 H at 0.96 Å, 1 Al at 1.79 Å, 2 Li at 1.93–1.99 Å
O ×1 at 0.9849 0.8353 0.1026; neighbours 3 Mn at 1.92–1.94 Å
O ×1 at 0.9042 0.9970 0.6071; neighbours 1 H at 0.98 Å, 3 Al at 1.94–2.02 Å
O ×1 at 0.3443 0.5067 0.9009; neighbours 3 Mn at 1.92–1.94 Å
O ×1 at 0.2226 0.3448 0.6064; neighbours 1 H at 0.97 Å, 2 Al at 1.87–1.89 Å, 1 Li at 2.05 Å
O ×1 at 0.4875 0.8324 0.1033; neighbours 3 Mn at 1.93 Å
O ×1 at 0.6128 0.9937 0.3989; neighbours 1 H at 0.97 Å, 2 Al at 1.86–1.90 Å, 1 Li at 2.06 Å
O ×1 at 0.3990 0.9834 0.6007; neighbours 1 H at 0.97 Å, 2 Al at 1.87 Å, 1 Li at 2.09 Å
O ×1 at 0.5359 0.1508 0.8910; neighbours 3 Mn at 1.87–2.12 Å
O ×1 at 0.6542 0.4966 0.1012; neighbours 3 Mn at 1.92 Å
O ×1 at 0.0816 0.9988 0.4047; neighbours 1 H at 0.97 Å, 2 Al at 1.86–1.91 Å, 1 Li at 2.07 Å
O ×1 at 0.7682 0.6852 0.3994; neighbours 1 H at 0.97 Å, 2 Al at 1.88 Å, 1 Li at 2.10 Å
O ×1 at 0.5527 0.6742 0.6001; neighbours 1 H at 0.97 Å, 2 Al at 1.87–1.90 Å, 1 Li at 2.06 Å
O ×1 at 0.0129 0.1679 0.8972; neighbours 3 Mn at 1.93 Å
O ×1 at 0.8231 0.1633 0.1013; neighbours 3 Mn at 1.93 Å
O ×1 at 0.1348 0.5139 0.1107; neighbours 3 Mn at 1.88–2.13 Å
O ×1 at 0.2597 0.6713 0.3932; neighbours 1 H at 0.99 Å, 3 Al at 1.93–2.01 Å
O ×1 at 0.0845 0.6699 0.5964; neighbours 1 H at 0.97 Å, 2 Al at 1.86–1.92 Å, 1 Li at 2.07 Å
O ×1 at 0.3213 0.1572 0.0968; neighbours 3 Mn at 1.90–1.94 Å
Volume 206.2 Å³ per formula unit, formation energy -1.997 eV/atom

### Rb2Be2ZnO6F8
Space group P1 (No. 1), 38 atoms in the conventional cell
Cell: a = 7.205 Å, b = 7.464 Å, c = 11.534 Å, α = 87.31 °, β = 81.41 °, γ = 81.14 °
Rb ×1 at 0.6732 0.9276 0.6117; neighbours 5 F at 2.67–3.57 Å, 6 O at 2.99–3.74 Å
Rb ×1 at 0.2385 0.9154 0.4220; neighbours 7 F at 2.63–3.42 Å, 3 O at 3.14–3.76 Å
Rb ×1 at 0.8188 0.4373 0.1241; neighbours 6 F at 2.75–3.10 Å, 5 O at 2.90–3.73 Å
Rb ×1 at 0.2860 0.5366 0.8862; neighbours 5 F at 2.75–3.20 Å, 6 O at 3.08–3.68 Å
Be ×1 at 0.7798 0.7877 0.3345; neighbours 4 F at 1.50–1.63 Å
Be ×1 at 0.1961 0.2965 0.6029; neighbours 4 F at 1.47–1.65 Å
Be ×1 at 0.6985 0.7503 0.9102; neighbours 4 F at 1.50–1.62 Å
Be ×1 at 0.3028 0.2074 0.1712; neighbours 4 F at 1.49–1.58 Å
Zn ×1 at 0.0324 0.4023 0.4180; neighbours 4 F at 1.90–1.96 Å
Zn ×1 at 0.5782 0.9436 0.0986; neighbours 5 F at 1.92–2.06 Å
O ×1 at 0.3012 0.6208 0.2283; neighbours 1 O at 1.20 Å, 1 Rb at 3.14 Å
O ×1 at 0.6274 0.2695 0.7454; neighbours 1 O at 1.27 Å, 2 Rb at 2.99–3.20 Å
O ×1 at 0.2175 0.9548 0.8835; neighbours 1 O at 1.27 Å, 1 Rb at 3.08 Å
O ×1 at 0.7091 0.3411 0.9059; neighbours 1 O at 1.25 Å, 2 Rb at 2.90–3.21 Å
O ×1 at 0.2023 0.6651 0.1532; neighbours 1 O at 1.20 Å, 3 Rb at 3.21–3.76 Å
O ×1 at 0.7586 0.2699 0.8075; neighbours 2 O at 1.25 Å, 2 Rb at 3.67 Å
O ×1 at 0.0663 0.7412 0.6967; neighbours 3 Rb at 3.10–3.49 Å
O ×1 at 0.7148 0.3150 0.4171; neighbours 1 O at 1.27 Å, 2 Rb at 3.46–3.60 Å
O ×1 at 0.6246 0.4096 0.5020; neighbours 2 O at 1.26 Å, 1 Rb at 3.74 Å
O ×1 at 0.7209 0.5014 0.5520; neighbours 1 O at 1.26 Å, 1 Rb at 3.24 Å
O ×1 at 0.0792 0.0632 0.9336; neighbours 2 O at 1.26 Å, 1 Rb at 3.73 Å
O ×1 at 0.0011 0.0132 0.0327; neighbours 1 O at 1.26 Å, 1 Rb at 3.39 Å
F ×1 at 0.5948 0.7640 0.4097; neighbours 1 Be at 1.51 Å, 2 Rb at 2.63–2.85 Å
F ×1 at 0.3689 0.1588 0.5663; neighbours 1 Be at 1.51 Å, 2 Rb at 2.67–2.87 Å
F ×1 at 0.8999 0.6652 0.9187; neighbours 1 Be at 1.51 Å, 2 Rb at 2.77–2.89 Å
F ×1 at 0.2010 0.3092 0.0795; neighbours 1 Be at 1.49 Å, 2 Rb at 2.75–2.79 Å
F ×1 at 0.5243 0.2100 0.1480; neighbours 1 Be at 1.58 Å, 1 Zn at 2.06 Å, 1 Rb at 2.89 Å
F ×1 at 0.5672 0.7011 0.0286; neighbours 1 Be at 1.60 Å, 1 Zn at 2.03 Å, 2 Rb at 2.77–3.20 Å
F ×1 at 0.0234 0.2227 0.5479; neighbours 1 Be at 1.65 Å, 1 Zn at 1.96 Å, 2 Rb at 2.88–3.57 Å
F ×1 at 0.8838 0.9153 0.3872; neighbours 1 Be at 1.50 Å, 2 Rb at 2.65–2.80 Å
F ×1 at 0.9096 0.5890 0.3260; neighbours 1 Be at 1.63 Å, 1 Zn at 1.90 Å, 1 Rb at 2.84 Å
F ×1 at 0.1965 0.4803 0.5173; neighbours 1 Be at 1.65 Å, 1 Zn at 1.93 Å, 1 Rb at 3.42 Å
F ×1 at 0.6758 0.9653 0.9323; neighbours 1 Be at 1.62 Å, 1 Zn at 1.95 Å
F ×1 at 0.3110 0.9953 0.1684; neighbours 1 Be at 1.58 Å, 1 Zn at 1.96 Å, 1 Rb at 2.94 Å
F ×1 at 0.7485 0.8357 0.2043; neighbours 1 Be at 1.57 Å, 1 Zn at 1.92 Å, 1 Rb at 3.10 Å
F ×1 at 0.1497 0.3464 0.7270; neighbours 1 Be at 1.47 Å, 1 Rb at 2.75 Å
F ×1 at 0.6158 0.7104 0.8039; neighbours 1 Be at 1.50 Å, 2 Rb at 2.70–2.90 Å
F ×1 at 0.2024 0.2617 0.2979; neighbours 1 Be at 1.57 Å, 1 Zn at 1.94 Å, 1 Rb at 2.89 Å
Volume 302.9 Å³ per formula unit, formation energy -1.989 eV/atom